## Crystal structures (calculated, ±3 kJ/mol per atom)

KSrSmWO6
Space group P4_2nm (No. 102), 40 atoms in the conventional cell
Cell: a = 8.324 Å, c = 8.238 Å
K ×4 at 0.0000 0.5000 0.4975; neighbours 12 O at 2.72–3.20 Å
Sr ×2 at 0.5000 0.5000 0.0404; neighbours 8 O at 2.49–2.83 Å
Sr ×2 at 0.0000 0.0000 0.9993; neighbours 10 O at 2.69–3.36 Å
Sm ×4 at 0.2470 0.2470 0.2544; neighbours 6 O at 2.24–2.34 Å
W ×4 at 0.7485 0.7485 0.7508; neighbours 6 O at 1.89–1.95 Å
O ×8 at 0.9805 0.7597 0.7827; neighbours 1 W at 1.95 Å, 1 Sm at 2.28 Å, 2 Sr at 2.69–2.83 Å, 2 K at 2.80–3.20 Å
O ×8 at 0.0240 0.7506 0.2074; neighbours 1 W at 1.90 Å, 1 Sm at 2.29 Å, 1 Sr at 2.70 Å, 2 K at 2.72–3.18 Å
O ×4 at 0.7148 0.7148 0.9754; neighbours 1 W at 1.89 Å, 1 Sm at 2.34 Å, 2 Sr at 2.58–3.36 Å, 2 K at 2.98 Å
O ×4 at 0.7112 0.2888 0.0214; neighbours 1 W at 1.95 Å, 1 Sm at 2.24 Å, 1 Sr at 2.49 Å, 2 K at 2.98 Å
Volume 142.7 Å³ per formula unit, formation energy -2817 kJ/mol

KSmW2O8
Space group Pbcn (No. 60), 48 atoms in the conventional cell
Cell: a = 5.171 Å, b = 17.951 Å, c = 7.975 Å
K ×4 at 0.0000 0.2669 0.2500; neighbours 8 O at 2.67–3.25 Å
Sm ×4 at 0.0000 0.5097 0.2500; neighbours 8 O at 2.35–2.57 Å
W ×8 at 0.0094 0.8959 0.0319; neighbours 6 O at 1.73–2.79 Å
O ×8 at 0.1163 0.8064 0.4686; neighbours 1 W at 1.73 Å, 2 K at 2.67–2.74 Å
O ×8 at 0.2816 0.6040 0.3554; neighbours 1 W at 1.77 Å, 1 Sm at 2.39 Å, 1 K at 3.25 Å
O ×8 at 0.2520 0.5350 0.0090; neighbours 2 W at 1.85–2.79 Å, 2 Sm at 2.37–2.57 Å
O ×8 at 0.2350 0.9051 0.2073; neighbours 2 W at 1.83–2.44 Å, 1 Sm at 2.35 Å, 1 K at 2.85 Å
Volume 185.1 Å³ per formula unit, formation energy -3101 kJ/mol

K2Sn2O3
Space group R-3m (No. 166), 21 atoms in the conventional cell
Cell: a = 5.973 Å, c = 14.048 Å
K ×3 at 0.3333 0.6667 0.1667; neighbours 6 O at 2.99 Å
K ×3 at 0.3333 0.6667 0.6667; neighbours 6 O at 2.91 Å
Sn ×6 at 0.3333 0.6667 0.9094; neighbours 3 O at 2.03 Å
O ×9 at 0.8333 0.1667 0.1667; neighbours 2 Sn at 2.03 Å, 4 K at 2.91–2.99 Å
Volume 144.7 Å³ per formula unit, formation energy -1111 kJ/mol